# Crystal structures (calculated, from a machine-learned potential, ±0.05 eV/atom)

BaErMn2O5
Space group Pm (No. 6), 9 atoms in the conventional cell
Cell: a = 3.389 Å, b = 4.136 Å, c = 8.836 Å, β = 99.91 °
Ba ×1 at 0.7503 0.0000 0.9960; neighbours 9 O at 2.59–3.32 Å
Er ×1 at 0.0197 0.0000 0.4976; neighbours 6 O at 2.17–2.35 Å
Mn ×1 at 0.4023 0.5000 0.2869; neighbours 5 O at 1.87–2.08 Å
Mn ×1 at 0.5905 0.5000 0.7207; neighbours 5 O at 2.06–2.25 Å
O ×1 at 0.8215 0.5000 0.1747; neighbours 2 Mn at 1.87–2.05 Å, 2 Ba at 2.59 Å
O ×1 at 0.4402 0.0000 0.3123; neighbours 2 Mn at 2.08 Å, 2 Er at 2.33–2.35 Å, 2 Ba at 3.15–3.32 Å
O ×1 at 0.1633 0.5000 0.8608; neighbours 2 Mn at 2.06–2.12 Å, 4 Ba at 2.87–2.97 Å
O ×1 at 0.6071 0.0000 0.6645; neighbours 2 Mn at 2.13 Å, 2 Er at 2.20–2.26 Å, 1 Ba at 2.89 Å
O ×1 at 0.2052 0.5000 0.4864; neighbours 2 Mn at 1.99–2.25 Å, 2 Er at 2.17 Å
Volume 122.0 Å³ per formula unit, formation energy -2.672 eV/atom

MgMo2Br4O4
Space group Cm (No. 8), 22 atoms in the conventional cell
Cell: a = 16.049 Å, b = 3.776 Å, c = 7.653 Å, β = 103.98 °
Mg ×2 at 0.4100 0.0000 0.6762; neighbours 4 O at 2.24–2.29 Å, 4 Br at 2.87 Å
Mo ×2 at 0.0022 0.0000 0.4636; neighbours 4 O at 1.86–1.99 Å, 2 Br at 2.43–2.64 Å
Mo ×2 at 0.0045 0.0000 0.9805; neighbours 4 O at 1.85–1.99 Å, 2 Br at 2.43–2.65 Å
Br ×2 at 0.3346 0.5000 0.8742; neighbours 1 Mo at 2.65 Å, 2 Mg at 2.87 Å
Br ×2 at 0.3333 0.5000 0.4000; neighbours 1 Mo at 2.64 Å, 2 Mg at 2.88 Å
Br ×2 at 0.1602 0.0000 0.0463; neighbours 1 Mo at 2.43 Å
Br ×2 at 0.1584 0.0000 0.5567; neighbours 1 Mo at 2.43 Å
O ×2 at 0.4969 0.0000 0.9603; neighbours 2 Mo at 1.90 Å, 1 Mg at 2.28 Å
O ×2 at 0.4950 0.0000 0.4756; neighbours 2 Mo at 1.90 Å, 1 Mg at 2.29 Å
O ×2 at 0.4875 0.5000 0.7143; neighbours 2 Mo at 1.99 Å, 2 Mg at 2.24 Å
O ×2 at 0.0032 0.0000 0.2216; neighbours 2 Mo at 1.85 Å
Volume 225.0 Å³ per formula unit, formation energy -1.497 eV/atom

Nb2Se3
Space group P2_1/m (No. 11), 10 atoms in the conventional cell
Cell: a = 6.480 Å, b = 3.420 Å, c = 9.197 Å, β = 103.33 °
Nb ×2 at 0.6141 0.7500 0.1352; neighbours 6 Se at 2.51–2.72 Å
Nb ×2 at 0.8159 0.7500 0.5047; neighbours 6 Se at 2.55–2.88 Å
Se ×2 at 0.2244 0.7500 0.0142; neighbours 3 Nb at 2.51–2.56 Å
Se ×2 at 0.4739 0.7500 0.6573; neighbours 5 Nb at 2.72–2.88 Å
Se ×2 at 0.9799 0.2500 0.7039; neighbours 4 Nb at 2.55–2.70 Å
Volume 99.2 Å³ per formula unit, formation energy -1.012 eV/atom

La3U2O10
Space group P-1 (No. 2), 30 atoms in the conventional cell
Cell: a = 6.875 Å, b = 7.685 Å, c = 8.632 Å, α = 101.93 °, β = 97.98 °, γ = 106.81 °
La ×2 at 0.6115 0.7026 0.7008; neighbours 8 O at 2.37–2.52 Å
La ×2 at 0.2019 0.8980 0.8966; neighbours 8 O at 2.33–2.57 Å
La ×1 at 0.0000 0.5000 0.5000; neighbours 8 O at 2.37–2.54 Å
La ×1 at 0.0000 0.0000 0.5000; neighbours 8 O at 2.39–2.51 Å
U ×2 at 0.3997 0.8019 0.3008; neighbours 8 O at 2.10–2.42 Å
U ×2 at 0.2006 0.4018 0.9013; neighbours 8 O at 2.07–2.48 Å
O ×2 at 0.4342 0.5289 0.1294; neighbours 3 U at 2.20–2.48 Å, 1 La at 2.51 Å
O ×2 at 0.5555 0.9960 0.8360; neighbours 1 U at 2.12 Å, 3 La at 2.48–2.49 Å
O ×2 at 0.2755 0.1638 0.7526; neighbours 2 U at 2.24–2.29 Å, 2 La at 2.50–2.57 Å
O ×2 at 0.3606 0.6035 0.4383; neighbours 1 U at 2.10 Å, 3 La at 2.48–2.54 Å
O ×2 at 0.0498 0.7226 0.3177; neighbours 2 U at 2.20–2.34 Å, 2 La at 2.51–2.54 Å
O ×2 at 0.1449 0.1933 0.0258; neighbours 1 U at 2.08 Å, 3 La at 2.48–2.52 Å
O ×2 at 0.8526 0.3468 0.9521; neighbours 3 U at 2.23–2.42 Å, 1 La at 2.48 Å
O ×2 at 0.2604 0.5977 0.7658; neighbours 1 U at 2.07 Å, 3 La at 2.50–2.53 Å
O ×2 at 0.9536 0.7724 0.6541; neighbours 4 La at 2.33–2.39 Å
O ×2 at 0.3545 0.0534 0.4566; neighbours 2 U at 2.24–2.33 Å, 2 La at 2.45–2.51 Å
Volume 208.7 Å³ per formula unit, formation energy -3.743 eV/atom

Nb9Co4Ge
Space group I4/mcm (No. 140), 56 atoms in the conventional cell
Cell: a = 13.104 Å, c = 5.034 Å
Nb ×16 at 0.7945 0.5696 0.5000; neighbours 9 Nb at 2.52–3.11 Å, 5 Co at 2.74–2.82 Å
Nb ×16 at 0.6646 0.5856 0.0000; neighbours 10 Nb at 2.65–3.44 Å, 3 Co at 2.73 Å, 2 Ge at 2.74 Å
Nb ×4 at 0.0000 0.5000 0.2500; neighbours 10 Nb at 2.52–3.11 Å, 4 Co at 2.75 Å
Co ×8 at 0.8680 0.3680 0.5000; neighbours 2 Co at 2.52 Å, 10 Nb at 2.73–2.82 Å
Co ×8 at 0.2500 0.7500 0.2500; neighbours 4 Co at 2.52 Å, 8 Nb at 2.73 Å
Ge ×4 at 0.0000 0.0000 0.2500; neighbours 2 Ge at 2.52 Å, 8 Nb at 2.74 Å
Volume 216.1 Å³ per formula unit, formation energy -0.237 eV/atom
Same arrangement of atoms: Nb9Ni4Ge

Cs2MgH12S2O14
Space group P2_1/c (No. 14), 62 atoms in the conventional cell
Cell: a = 6.309 Å, b = 12.713 Å, c = 9.274 Å, β = 106.80 °
Cs ×4 at 0.6492 0.3548 0.3723; neighbours 12 O at 3.02–4.04 Å
Mg ×2 at 0.0000 0.0000 0.5000; neighbours 6 O at 2.04–2.09 Å
H ×4 at 0.6834 0.0988 0.2889; neighbours 1 O at 0.98 Å
H ×4 at 0.9150 0.1298 0.2651; neighbours 1 O at 0.98 Å
H ×4 at 0.0750 0.0953 0.7745; neighbours 1 O at 0.98 Å
H ×4 at 0.0176 0.1823 0.6518; neighbours 1 O at 0.98 Å
H ×4 at 0.6610 0.9403 0.5970; neighbours 1 O at 0.98 Å
H ×4 at 0.6840 0.8614 0.4764; neighbours 1 O at 0.98 Å
S ×4 at 0.2620 0.1452 0.1039; neighbours 4 O at 1.47 Å
O ×4 at 0.3946 0.2365 0.0837; neighbours 1 S at 1.47 Å, 2 Cs at 3.09 Å
O ×4 at 0.2016 0.0803 0.9669; neighbours 1 S at 1.47 Å, 3 Cs at 3.24–3.44 Å
O ×4 at 0.3976 0.0810 0.2304; neighbours 1 S at 1.48 Å, 2 Cs at 3.02–3.89 Å
O ×4 at 0.0603 0.1821 0.1398; neighbours 1 S at 1.48 Å, 1 Cs at 3.06 Å
O ×4 at 0.8410 0.1095 0.3398; neighbours 2 H at 0.98 Å, 1 Mg at 2.07 Å, 1 Cs at 3.39 Å
O ×4 at 0.9943 0.1078 0.6689; neighbours 2 H at 0.98 Å, 1 Mg at 2.09 Å, 2 Cs at 3.30–4.04 Å
O ×4 at 0.7065 0.9354 0.5053; neighbours 2 H at 0.98 Å, 1 Mg at 2.04 Å, 1 Cs at 3.72 Å
Volume 356.0 Å³ per formula unit, formation energy -1.594 eV/atom

Na3CaFeSi8O24
Space group P1 (No. 1), 37 atoms in the conventional cell
Cell: a = 6.635 Å, b = 6.663 Å, c = 10.667 Å, α = 76.38 °, β = 75.58 °, γ = 79.82 °
Na ×1 at 0.2972 0.7111 0.5025; neighbours 6 O at 2.27–2.90 Å
Na ×1 at 0.7116 0.2654 0.2479; neighbours 7 O at 2.22–2.63 Å
Na ×1 at 0.6930 0.3207 0.7395; neighbours 8 O at 2.18–2.90 Å
Ca ×1 at 0.2252 0.7483 0.0149; neighbours 7 O at 2.13–2.85 Å
Fe ×1 at 0.9063 0.0909 0.5040; neighbours 6 O at 1.85–2.07 Å
Si ×1 at 0.7913 0.6355 0.5086; neighbours 4 O at 1.61–1.69 Å
Si ×1 at 0.7716 0.6023 0.9896; neighbours 4 O at 1.55–1.68 Å
Si ×1 at 0.3754 0.2072 0.4904; neighbours 4 O at 1.60–1.68 Å
Si ×1 at 0.3987 0.2143 0.0182; neighbours 4 O at 1.54–1.69 Å
Si ×1 at 0.1567 0.3849 0.2698; neighbours 4 O at 1.61–1.66 Å
Si ×1 at 0.2772 0.2121 0.7628; neighbours 4 O at 1.60–1.68 Å
Si ×1 at 0.7699 0.7508 0.2344; neighbours 5 O at 1.65–1.74 Å
Si ×1 at 0.6037 0.8373 0.7426; neighbours 4 O at 1.61–1.66 Å
O ×1 at 0.6582 0.6829 0.3916; neighbours 2 Si at 1.64 Å, 1 Na at 2.39 Å
O ×1 at 0.6036 0.7020 0.8932; neighbours 2 Si at 1.65 Å, 1 Ca at 2.53 Å
O ×1 at 0.3499 0.3347 0.6129; neighbours 2 Si at 1.61–1.68 Å, 2 Na at 2.51–2.90 Å
O ×1 at 0.2982 0.3771 0.1185; neighbours 2 Si at 1.64–1.66 Å, 1 Ca at 2.48 Å
O ×1 at 0.3225 0.3834 0.3605; neighbours 2 Si at 1.63–1.66 Å, 2 Na at 2.63–2.90 Å
O ×1 at 0.3437 0.3101 0.8673; neighbours 2 Si at 1.60–1.69 Å, 1 Na at 2.38 Å
O ×1 at 0.6855 0.6290 0.1438; neighbours 2 Si at 1.64 Å, 1 Na at 2.41 Å
O ×1 at 0.6126 0.6785 0.6459; neighbours 2 Si at 1.63–1.69 Å, 2 Na at 2.38–2.84 Å
O ×1 at 0.9576 0.7974 0.4830; neighbours 1 Si at 1.61 Å, 1 Fe at 1.98 Å, 1 Na at 2.27 Å
O ×1 at 0.9921 0.6722 0.9290; neighbours 1 Si at 1.55 Å, 1 Ca at 2.17 Å
O ×1 at 0.2008 0.0499 0.5327; neighbours 1 Si at 1.61 Å, 1 Fe at 2.01 Å, 1 Na at 2.31 Å
O ×1 at 0.3292 0.9956 0.0683; neighbours 1 Si at 1.54 Å, 1 Ca at 2.13 Å
O ×1 at 0.0165 0.1940 0.3280; neighbours 1 Si at 1.62 Å, 1 Fe at 1.85 Å, 1 Na at 2.32 Å
O ×1 at 0.0146 0.2241 0.7984; neighbours 1 O at 1.36 Å, 1 Si at 1.68 Å, 1 Na at 2.31 Å
O ×1 at 0.8740 0.9691 0.1634; neighbours 1 O at 1.56 Å, 1 Si at 1.66 Å, 1 Na at 2.34 Å, 1 Ca at 2.85 Å
O ×1 at 0.7738 0.9993 0.6836; neighbours 1 Si at 1.61 Å, 1 Fe at 1.90 Å, 1 Na at 2.29 Å
O ×1 at 0.8783 0.3915 0.5334; neighbours 1 Si at 1.61 Å, 1 Fe at 2.07 Å, 1 Na at 2.22 Å
O ×1 at 0.7532 0.3451 0.0282; neighbours 1 O at 1.42 Å, 1 Si at 1.68 Å, 1 Na at 2.23 Å
O ×1 at 0.6187 0.1167 0.4621; neighbours 1 Si at 1.60 Å, 1 Fe at 2.04 Å, 1 Na at 2.24 Å
O ×1 at 0.6460 0.2659 0.9541; neighbours 1 O at 1.42 Å, 1 Si at 1.68 Å, 1 Na at 2.18 Å
O ×1 at 0.0147 0.6056 0.2379; neighbours 2 Si at 1.61–1.74 Å, 1 Ca at 2.50 Å
O ×1 at 0.9836 0.4355 0.7686; neighbours 1 O at 1.36 Å, 1 Na at 2.31 Å
O ×1 at 0.6295 0.9924 0.1948; neighbours 1 O at 1.56 Å, 1 Si at 1.73 Å, 1 Na at 2.22 Å
O ×1 at 0.3660 0.9666 0.7756; neighbours 2 Si at 1.62–1.66 Å, 1 Ca at 2.65 Å
Volume 440.3 Å³ per formula unit, formation energy -2.411 eV/atom

Li2MnF4
Space group I4_1/amd (No. 141), 112 atoms in the conventional cell, origin choice 2
Cell: a = 12.071 Å, c = 8.316 Å
Li ×16 at 0.2500 0.3952 0.7500; neighbours 6 F at 1.90–2.37 Å
Li ×16 at 0.3697 0.3803 0.1250; neighbours 4 F at 1.82–1.90 Å
Mn ×16 at 0.0000 0.6132 0.2758; neighbours 6 F at 1.99–2.21 Å
F ×32 at 0.2543 0.3790 0.5163; neighbours 3 Li at 1.90–1.95 Å, 1 Mn at 2.07 Å
F ×16 at 0.0000 0.6159 0.5151; neighbours 2 Li at 1.82 Å, 1 Mn at 1.99 Å
F ×16 at 0.0000 0.1317 0.9881; neighbours 3 Mn at 2.21 Å, 2 Li at 2.37 Å
Volume 75.7 Å³ per formula unit, formation energy -3.073 eV/atom
Same arrangement of atoms: Li2WO4, Li2FeF4